Relaxed crystal structures (calculated, ±1.2 kcal/mol per atom)

Rb3Y
Space group Fm-3m (No. 225), 16 atoms in the conventional cell
Cell: a = 10.048 Å
Rb ×8 at 0.2500 0.7500 0.2500; neighbours 10 Rb at 4.35–5.02 Å, 4 Y at 4.35 Å
Rb ×4 at 0.5000 0.0000 0.5000; neighbours 8 Rb at 4.35 Å, 6 Y at 5.02 Å
Y ×4 at 0.5000 0.0000 0.0000; neighbours 14 Rb at 4.35–5.02 Å
Volume 253.7 Å³ per formula unit, formation energy 57 kcal/mol
Same arrangement of atoms: Yb3Pr, Na3Tl, Pu3Au, NaLu3

RbYb3
Space group I4/mmm (No. 139), 8 atoms in the conventional cell
Cell: a = 5.866 Å, c = 11.525 Å
Rb ×2 at 0.0000 0.0000 0.0000; neighbours 12 Yb at 4.11–4.15 Å
Yb ×4 at 0.5000 0.0000 0.7500; neighbours 4 Rb at 4.11 Å, 8 Yb at 4.11–4.15 Å
Yb ×2 at 0.0000 0.0000 0.5000; neighbours 8 Yb at 4.11 Å, 4 Rb at 4.15 Å
Volume 198.3 Å³ per formula unit, formation energy 19 kcal/mol
Same arrangement of atoms: Ba3Ac, Ni3Pt, Ac3Dy, Tb3Ho

Relaxed crystal structure

RbYb3
Space group Fm-3m (No. 225), 16 atoms in the conventional cell
Cell: a = 9.226 Å
Rb ×4 at 0.0000 0.5000 0.5000; neighbours 14 Yb at 4.00–4.61 Å
Yb ×8 at 0.2500 0.7500 0.7500; neighbours 10 Yb at 4.00–4.61 Å, 4 Rb at 4.00 Å
Yb ×4 at 0.5000 0.0000 0.0000; neighbours 8 Yb at 4.00 Å, 6 Rb at 4.61 Å
Volume 196.3 Å³ per formula unit, formation energy 19 kcal/mol